Relaxed crystal structure (calculated, ±5 kJ/mol per atom)

### SmPt2Ge2
Space group P4/nmm (No. 129), 10 atoms in the conventional cell, origin choice 2
Cell: a = 4.279 Å, c = 9.966 Å
Sm ×2 at 0.2500 0.2500 0.7472; neighbours 9 Ge at 3.25–3.84 Å, 9 Pt at 3.26–3.71 Å, 4 Sm at 4.28 Å
Ge ×2 at 0.2500 0.2500 0.1326; neighbours 5 Pt at 2.42–2.51 Å, 5 Sm at 3.25–3.84 Å
Ge ×2 at 0.2500 0.7500 0.5000; neighbours 4 Pt at 2.47 Å, 4 Sm at 3.26 Å
Pt ×2 at 0.2500 0.2500 0.3753; neighbours 5 Ge at 2.42–2.47 Å, 5 Sm at 3.26–3.71 Å
Pt ×2 at 0.2500 0.7500 0.0000; neighbours 4 Ge at 2.51 Å, 4 Pt at 3.03 Å, 4 Sm at 3.30 Å
Volume 91.2 Å³ per formula unit, formation energy -464 kJ/mol


Relaxed crystal structures (±0.05 eV/atom)

SmPt4Ge12
Space group Im-3 (No. 204), 34 atoms in the conventional cell
Cell: a = 8.579 Å
Sm ×2 at 0.5000 0.5000 0.5000
Ge ×24 at 0.6465 0.8491 0.0000
Pt ×8 at 0.7500 0.7500 0.7500
Volume 315.7 Å³ per formula unit, formation energy -0.371 eV/atom
Same arrangement of atoms: UPt4Ge12, CeRu4As12, BaRu4As12, PrFe4P12

Sm2Pt3Ge5
Space group Ibam (No. 72), 40 atoms in the conventional cell
Cell: a = 10.157 Å, b = 11.676 Å, c = 6.205 Å
Sm ×8 at 0.7284 0.8695 0.0000
Ge ×4 at 0.5000 0.0000 0.7500
Ge ×8 at 0.5000 0.7270 0.2500
Ge ×8 at 0.8447 0.1055 0.0000
Pt ×4 at 0.0000 0.0000 0.2500
Pt ×8 at 0.3894 0.1390 0.5000
Volume 184.0 Å³ per formula unit, formation energy -0.870 eV/atom

Sm3Pt4Ge6
Space group Pnma (No. 62), 52 atoms in the conventional cell
Cell: a = 25.733 Å, b = 4.353 Å, c = 8.764 Å
Sm ×4 at 0.0925 0.2500 0.6159
Sm ×4 at 0.7795 0.7500 0.6252
Sm ×4 at 0.9075 0.7500 0.8664
Ge ×4 at 0.2847 0.7500 0.5231
Ge ×4 at 0.6384 0.7500 0.1253
Ge ×4 at 0.4972 0.2500 0.1276
Ge ×4 at 0.7152 0.2500 0.7733
Ge ×4 at 0.6421 0.7500 0.6253
Ge ×4 at 0.5012 0.2500 0.6225
Pt ×4 at 0.6875 0.7500 0.8762
Pt ×4 at 0.8125 0.2500 0.8743
Pt ×4 at 0.0436 0.7500 0.3717
Pt ×4 at 0.5484 0.7500 0.6215
Volume 245.4 Å³ per formula unit, formation energy -0.980 eV/atom

SrPtGe3
Space group I4mm (No. 107), 10 atoms in the conventional cell
Cell: a = 4.461 Å, c = 10.107 Å
Sr ×2 at 0.5000 0.5000 0.5005
Ge ×4 at 0.5000 0.0000 0.7447
Ge ×2 at 0.0000 0.0000 0.5963
Pt ×2 at 0.5000 0.5000 0.8539
Volume 100.6 Å³ per formula unit, formation energy -0.629 eV/atom
Same arrangement of atoms: CaPtSi3, EuCoGe3, EuNiGe3, LaOsSi3

Tb3Pt4Ge6
Space group Pnma (No. 62), 52 atoms in the conventional cell
Cell: a = 25.691 Å, b = 4.312 Å, c = 8.716 Å
Tb ×4 at 0.2802 0.2500 0.3749
Tb ×4 at 0.4069 0.2500 0.1352
Tb ×4 at 0.4073 0.2500 0.6142
Ge ×4 at 0.2843 0.2500 0.7271
Ge ×4 at 0.1423 0.2500 0.3749
Ge ×4 at 0.2840 0.2500 0.0230
Ge ×4 at 0.1384 0.2500 0.8747
Ge ×4 at 0.0034 0.2500 0.1279
Ge ×4 at 0.4988 0.2500 0.8779
Pt ×4 at 0.1876 0.2500 0.6264
Pt ×4 at 0.5440 0.2500 0.6289
Pt ×4 at 0.1874 0.2500 0.1233
Pt ×4 at 0.0491 0.2500 0.3791
Volume 241.4 Å³ per formula unit, formation energy -0.947 eV/atom

TbPt2Ge2
Space group P4/nmm (No. 129), 10 atoms in the conventional cell, origin choice 2
Cell: a = 4.222 Å, c = 10.092 Å
Tb ×2 at 0.2500 0.2500 0.7501
Ge ×2 at 0.2500 0.2500 0.1345
Ge ×2 at 0.2500 0.7500 0.5000
Pt ×2 at 0.2500 0.2500 0.3724
Pt ×2 at 0.2500 0.7500 0.0000
Volume 89.9 Å³ per formula unit, formation energy -0.925 eV/atom
Same arrangement of atoms: SrAu2Ga2, ThCo2As2, ThPt2Si2, PrIr2Ge2

Tb2Pt9Ge3
Space group C2/c (No. 15), 56 atoms in the conventional cell
Cell: a = 13.327 Å, b = 7.760 Å, c = 9.951 Å, β = 116.97 °
Tb ×8 at 0.3300 0.9138 0.2497
Ge ×8 at 0.9112 0.2729 0.0030
Ge ×4 at 0.7500 0.2500 0.5000
Pt ×4 at 0.0000 0.1318 0.2500
Pt ×8 at 0.9410 0.4186 0.5795
Pt ×8 at 0.2766 0.4168 0.5786
Pt ×8 at 0.3955 0.3132 0.2586
Pt ×8 at 0.8926 0.0891 0.4336
Volume 229.3 Å³ per formula unit, formation energy -0.788 eV/atom

TbPtGe
Space group Pnma (No. 62), 12 atoms in the conventional cell
Cell: a = 6.985 Å, b = 4.343 Å, c = 7.522 Å
Tb ×4 at 0.5032 0.7500 0.7959
Ge ×4 at 0.8110 0.2500 0.9121
Pt ×4 at 0.7046 0.2500 0.5844
Volume 57.1 Å³ per formula unit, formation energy -1.196 eV/atom